# Relaxed crystal structure (computed, ±0.05 eV/atom)

### GaH20C2NS2O14
Space group Pc (No. 7), 80 atoms in the conventional cell
Cell: a = 6.411 Å, b = 10.522 Å, c = 12.202 Å, β = 111.57 °
Ga ×2 at 0.5053 0.2486 0.4996
H ×2 at 0.7493 0.6987 0.4914
H ×2 at 0.4989 0.5663 0.8561
H ×2 at 0.0763 0.7702 0.8816
H ×2 at 0.1857 0.9092 0.9064
H ×2 at 0.3253 0.7166 0.1570
H ×2 at 0.6823 0.7837 0.8423
H ×2 at 0.2179 0.1881 0.1203
H ×2 at 0.0914 0.1915 0.9116
H ×2 at 0.1428 0.3517 0.1179
H ×2 at 0.3622 0.3054 0.0691
H ×2 at 0.7433 0.9432 0.1144
H ×2 at 0.6990 0.7848 0.3577
H ×2 at 0.5194 0.9047 0.8300
H ×2 at 0.8232 0.1374 0.9963
H ×2 at 0.5180 0.0664 0.6461
H ×2 at 0.0251 0.3457 0.9070
H ×2 at 0.4958 0.5998 0.1721
H ×2 at 0.2698 0.5584 0.8839
H ×2 at 0.9342 0.7285 0.1186
H ×2 at 0.8184 0.4088 0.5926
C ×2 at 0.8093 0.2265 0.9492
C ×2 at 0.2024 0.2781 0.0742
S ×2 at 0.8293 0.5666 0.7612
S ×2 at 0.1801 0.0726 0.7390
N ×2 at 0.0358 0.7379 0.4529
O ×2 at 0.8063 0.6805 0.0636
O ×2 at 0.0229 0.5001 0.8479
O ×2 at 0.4140 0.6693 0.1193
O ×2 at 0.8440 0.2966 0.2898
O ×2 at 0.2028 0.8202 0.9356
O ×2 at 0.6200 0.4862 0.2678
O ×2 at 0.1679 0.0517 0.8562
O ×2 at 0.3981 0.9754 0.2403
O ×2 at 0.8277 0.5490 0.6419
O ×2 at 0.9965 0.9924 0.1475
O ×2 at 0.1670 0.2116 0.7169
O ×2 at 0.5885 0.9087 0.0898
O ×2 at 0.4230 0.5948 0.9091
O ×2 at 0.5986 0.1663 0.3810
Volume 382.7 Å³ per formula unit, formation energy -1.073 eV/atom


# Relaxed crystal structures (±0.05 eV per atom)

### Sr4CaMn2Ga2O10
Space group Fmmm (No. 69), 76 atoms in the conventional cell
Cell: a = 8.018 Å, b = 8.248 Å, c = 16.550 Å
Sr ×16 at 0.7551 0.0000 0.8453; neighbours 9 O at 2.50–3.34 Å
Ca ×4 at 0.5000 0.5000 0.0000; neighbours 6 O at 2.28–2.65 Å
Mn ×8 at 0.5000 0.7500 0.2500; neighbours 6 O at 2.00–2.66 Å
Ga ×8 at 0.0000 0.6637 0.0000; neighbours 4 O at 1.84–1.92 Å
O ×8 at 0.0000 0.5000 0.7587; neighbours 2 Mn at 2.07 Å, 4 Sr at 2.50–2.61 Å
O ×8 at 0.7500 0.7500 0.2500; neighbours 2 Mn at 2.00 Å, 4 Sr at 2.60 Å
O ×16 at 0.0000 0.7924 0.9094; neighbours 1 Ga at 1.84 Å, 1 Ca at 2.28 Å, 1 Mn at 2.66 Å, 4 Sr at 2.81–3.34 Å
O ×8 at 0.6700 0.0000 0.0000; neighbours 2 Ga at 1.92 Å, 1 Ca at 2.65 Å, 2 Sr at 2.65 Å
Volume 273.6 Å³ per formula unit, formation energy -49.71 eV per formula unit

### Ca6GaN5
Space group P6_3/mcm (No. 193), 24 atoms in the conventional cell
Cell: a = 6.291 Å, c = 12.152 Å
Ca ×12 at 0.4091 0.4091 0.3774; neighbours 5 N at 2.41–2.78 Å
Ga ×2 at 0.0000 0.0000 0.2500; neighbours 3 N at 1.87 Å
N ×6 at 0.0000 0.2967 0.2500; neighbours 1 Ga at 1.87 Å, 6 Ca at 2.41–2.78 Å
N ×4 at 0.3333 0.6667 0.0000; neighbours 6 Ca at 2.42 Å
Volume 208.3 Å³ per formula unit, formation energy -10.49 eV per formula unit
Same arrangement of atoms: Ca6MnN5, Sr6GaN5


# Crystal structures of CaGa4 (±3 kJ/mol)

1) I4/mmm, 99.8 Å³ per formula unit, relative energy 1.1 kJ/mol; a = 4.322 Å, c = 10.690 Å
   Ca (0.000, 0.000, 0.000): 16 Ga at 3.29–3.44 Å, 4 Ca at 4.32 Å
   Ga (0.500, 0.000, 0.250): 4 Ga at 2.60 Å, 4 Ca at 3.44 Å
   Ga (0.000, 0.000, 0.386): 5 Ga at 2.44–2.60 Å, 4 Ca at 3.29 Å
2) C2/m, 99.6 Å³ per formula unit, relative energy 0.0 kJ/mol; a = 6.144 Å, b = 6.078 Å, c = 6.071 Å, β = 118.5 °
   Ca (0.000, 0.000, 0.000): 16 Ga at 3.20–3.53 Å, 4 Ca at 4.32 Å
   Ga (0.411, 0.000, 0.770): 5 Ga at 2.46–2.65 Å, 4 Ca at 3.20–3.42 Å
   Ga (0.500, 0.727, 0.500): 5 Ga at 2.57–2.77 Å, 4 Ca at 3.34–3.53 Å


# Crystal structures of CaMg14Ga (±10 kJ/mol)

1) Amm2, 369.6 Å³ per formula unit, energy above the lowest 0.0 kJ/mol; a = 10.363 Å, b = 6.333 Å, c = 11.264 Å
   Ca: 2 Ga at 3.17 Å, 10 Mg at 3.22–3.25 Å
   Mg: 8 to 12 Mg at 3.08–3.30 Å, 0 to 1 Ga at 3.04–3.18 Å, 0 to 2 Ca at 3.22–3.25 Å
   Ga: 8 Mg at 3.04–3.18 Å, 2 Ca at 3.17 Å

2) P-6m2, 372.3 Å³ per formula unit, energy above the lowest 23.1 kJ/mol; a = 6.447 Å, c = 10.344 Å
   Ca: 12 Mg at 3.22–3.29 Å
   Mg: 10 to 12 Mg at 3.09–3.32 Å, 0 to 2 Ca at 3.22–3.29 Å, 0 to 2 Ga at 3.08–3.22 Å
   Ga: 12 Mg at 3.08–3.22 Å